# Crystal structure (calculated, ±1.5 kcal/mol per atom)

U2Ir2Sn
Space group P4/mbm (No. 127), 10 atoms in the conventional cell
Cell: a = 7.532 Å, c = 3.626 Å
U ×4 at 0.1711 0.3289 0.0000; neighbours 6 Ir at 2.76–2.94 Å, 4 Sn at 3.33 Å, 7 U at 3.63–3.95 Å
Sn ×2 at 0.0000 0.0000 0.5000; neighbours 4 Ir at 2.94 Å, 8 U at 3.33 Å
Ir ×4 at 0.3667 0.1333 0.5000; neighbours 6 U at 2.76–2.94 Å, 1 Ir at 2.84 Å, 2 Sn at 2.94 Å
Volume 102.8 Å³ per formula unit, formation energy -72 kcal/mol
Same arrangement of atoms: Yb2Au2Pb, Sc2Au2Sn, U2Pt2In, Tm2Au2Sn